ZI3, Z = Al, Ga and In, space group P2_1/c (No. 14) (calculated, ±0.03 eV per atom)

AlI3: a 9.528 Å; b 6.006 Å; c 11.855 Å; β 108.0 °; volume per formula unit 161.3 Å³; Z–I distance 2.47 Å; formation energy −3.14 eV per formula unit. GaI3: a 9.503 Å; b 5.971 Å; c 11.733 Å; β 107.8 °; volume per formula unit 158.5 Å³; Z–I distance 2.49 Å; formation energy −2.33 eV per formula unit. InI3: a 9.722 Å; b 5.986 Å; c 12.057 Å; β 107.7 °; volume per formula unit 167.2 Å³; Z–I distance 2.65 Å; formation energy −2.32 eV per formula unit.

MI3O9, M = Al, Ga and In, space group P6_3 (No. 173) (±0.7 kcal/mol per atom)

compound,a (Å),c (Å),M–O distance (Å),energy of formation (kcal/mol)
AlI3O9,8.959,5.187,1.89,-278
GaI3O9,9.063,5.249,1.96,-207
InI3O9,9.533,5.203,2.13,-190

MN, M = Ca, Sr and Ba, space group Fm-3m (No. 225) (±0.05 eV/atom)

| compound | a (Å) | volume per formula unit (Å³) | M–N distance (Å) | formation energy from the elements (eV/atom) |
| --- | --- | --- | --- | --- |
| CaN | 5.004 | 31.3 | 2.50 | -0.258 |
| SrN | 5.341 | 38.1 | 2.67 | -0.097 |
| BaN | 5.648 | 45.0 | 2.82 | 0.002 |

EN, E = Sc, V, Mn, Fe and Zn, space group Fm-3m (No. 225) (±0.05 eV per atom)

| compound | a (Å) | volume per formula unit (Å³) | energy of formation (eV per formula unit) |
| --- | --- | --- | --- |
| ScN | 4.487 | 22.6 | -4.27 |
| VN | 4.116 | 17.4 | -2.10 |
| MnN | 4.183 | 18.3 | -0.70 |
| FeN | 4.162 | 18.0 | 0.36 |
| ZnN | 4.294 | 19.8 | 1.38 |

Nb3EP6O24, E = V, Cr, Fe and Co, space group R3 (No. 146) (±0.03 eV/atom)

- Nb3VP6O24: a 8.602 Å, c 22.043 Å, volume per formula unit 470.8 Å³, E–O distance 1.98 Å, energy of formation -2.644 eV/atom
- Nb3CrP6O24: a 8.562 Å, c 22.033 Å, volume per formula unit 466.3 Å³, E–O distance 1.96 Å, energy of formation -2.625 eV/atom
- Nb3FeP6O24: a 8.590 Å, c 22.050 Å, volume per formula unit 469.7 Å³, E–O distance 1.97 Å, energy of formation -2.578 eV/atom
- Nb3CoP6O24: a 8.566 Å, c 22.057 Å, volume per formula unit 467.2 Å³, E–O distance 1.96 Å, energy of formation -2.517 eV/atom

EO2, E = Ti, Cr, Mn and Fe, space group Pnma (No. 62) (±3 kJ/mol per atom)

- TiO2: a 9.340 Å, b 2.951 Å, c 4.827 Å, energy of formation -932 kJ/mol
- CrO2: a 9.179 Å, b 2.922 Å, c 4.558 Å, energy of formation -564 kJ/mol
- MnO2: a 9.002 Å, b 2.851 Å, c 4.609 Å, energy of formation -527 kJ/mol
- FeO2: a 9.132 Å, b 2.837 Å, c 4.437 Å, energy of formation -356 kJ/mol